Relaxed crystal structures (computed, ±5 kJ/mol per atom)

Rb2SnF6
Space group P-3m1 (No. 164), 9 atoms in the conventional cell
Cell: a = 5.985 Å, c = 4.748 Å
Rb ×2 at 0.3333 0.6667 0.8021
Sn ×1 at 0.0000 0.0000 0.5000
F ×6 at 0.8421 0.1579 0.7267
Volume 147.3 Å³ per formula unit, formation energy -2595 kJ/mol
Same arrangement of atoms: Cs2ReF6, Cs2CeCl6, Cs2TcF6, Cs2NbF6

LiBO4
Space group Pbca (No. 61), 48 atoms in the conventional cell
Cell: a = 6.800 Å, b = 8.861 Å, c = 8.752 Å
Li ×8 at 0.6445 0.8560 0.2791
B ×8 at 0.9031 0.6201 0.0645
O ×8 at 0.9622 0.7760 0.0744
O ×8 at 0.8388 0.9384 0.4188
O ×8 at 0.9962 0.5085 0.1610
O ×8 at 0.7678 0.7142 0.1425
Volume 65.9 Å³ per formula unit, formation energy -808 kJ/mol

SrMg14Zn
Space group P-6m2 (No. 187), 16 atoms in the conventional cell
Cell: a = 6.516 Å, c = 10.384 Å
Sr ×1 at 0.0000 0.0000 0.5000
Mg ×3 at 0.9905 0.4953 0.0000
Mg ×3 at 0.0146 0.5073 0.5000
Mg ×6 at 0.1661 0.8339 0.2322
Mg ×2 at 0.6667 0.3333 0.2598
Zn ×1 at 0.0000 0.0000 0.0000
Volume 381.9 Å³ per formula unit, formation energy 74 kJ/mol
Same arrangement of atoms: Mg14FeCd, Mg14LaY, KMg14Zn, Mg14CrSn

RbAg7S4
Space group P4/n (No. 85), 48 atoms in the conventional cell, origin choice 2
Cell: a = 10.858 Å, c = 8.388 Å
Rb ×2 at 0.2500 0.2500 0.1244
Rb ×2 at 0.2500 0.2500 0.6252
Ag ×8 at 0.6145 0.2686 0.1262
Ag ×8 at 0.7907 0.3911 0.3827
Ag ×8 at 0.9643 0.4722 0.6603
Ag ×4 at 0.0000 0.0000 0.0000
S ×8 at 0.8031 0.9961 0.6225
S ×8 at 0.6984 0.4974 0.1302
Volume 247.2 Å³ per formula unit, formation energy -344 kJ/mol
Same arrangement of atoms: TlCu7S4, CsAg7S4

Na3H5Se4O16
Space group P1 (No. 1), 28 atoms in the conventional cell
Cell: a = 5.793 Å, b = 7.222 Å, c = 8.824 Å, α = 104.68 °, β = 91.45 °, γ = 105.35 °
Na ×1 at 0.8042 0.6302 0.0778
Na ×1 at 0.1929 0.3720 0.9132
Na ×1 at 0.0129 0.0114 0.5082
H ×1 at 0.4088 0.1258 0.1406
H ×1 at 0.5965 0.8742 0.8528
H ×1 at 0.5052 0.9670 0.4904
H ×1 at 0.8452 0.6103 0.6114
H ×1 at 0.1408 0.3823 0.3879
Se ×1 at 0.7945 0.1436 0.1596
Se ×1 at 0.2115 0.8617 0.8428
Se ×1 at 0.6591 0.3288 0.6728
Se ×1 at 0.3233 0.6648 0.3249
O ×1 at 0.7469 0.9263 0.0348
O ×1 at 0.2664 0.0834 0.9628
O ×1 at 0.8861 0.3286 0.0845
O ×1 at 0.1305 0.6858 0.9284
O ×1 at 0.9700 0.1665 0.3135
O ×1 at 0.0286 0.8328 0.6913
O ×1 at 0.5267 0.1519 0.2331
O ×1 at 0.4740 0.8465 0.7632
O ×1 at 0.5802 0.4521 0.8323
O ×1 at 0.4217 0.5545 0.1700
O ×1 at 0.8884 0.2476 0.6970
O ×1 at 0.1079 0.7607 0.3046
O ×1 at 0.4328 0.1486 0.5719
O ×1 at 0.5605 0.8452 0.4320
O ×1 at 0.7312 0.4807 0.5513
O ×1 at 0.2533 0.5166 0.4466
Volume 342.7 Å³ per formula unit, formation energy -3115 kJ/mol

MgNb4VO12
Space group P1 (No. 1), 18 atoms in the conventional cell
Cell: a = 5.190 Å, b = 5.530 Å, c = 7.591 Å, α = 85.06 °, β = 89.97 °, γ = 89.94 °
Mg ×1 at 0.5008 0.9269 0.2129
Nb ×1 at 0.9998 0.0066 0.0013
Nb ×1 at 0.4989 0.5067 0.5038
Nb ×1 at 0.0009 0.9986 0.4971
Nb ×1 at 0.4964 0.4998 0.0009
V ×1 at 0.9973 0.4114 0.7057
O ×1 at 0.7076 0.2386 0.5740
O ×1 at 0.8619 0.0342 0.2677
O ×1 at 0.6967 0.8360 0.9813
O ×1 at 0.8184 0.7171 0.5838
O ×1 at 0.2189 0.7491 0.0718
O ×1 at 0.5905 0.5515 0.2672
O ×1 at 0.3614 0.5351 0.7691
O ×1 at 0.8155 0.3536 0.9501
O ×1 at 0.1876 0.3394 0.4753
O ×1 at 0.3192 0.2180 0.0879
O ×1 at 0.0979 0.0495 0.7628
O ×1 at 0.3183 0.8550 0.4472
Volume 217.1 Å³ per formula unit, formation energy -4837 kJ/mol

Rb3CuO2
Space group P2_1/c (No. 14), 24 atoms in the conventional cell
Cell: a = 6.689 Å, b = 9.625 Å, c = 9.314 Å, β = 111.93 °
Rb ×4 at 0.7451 0.9661 0.0044
Rb ×4 at 0.7644 0.5210 0.1252
Rb ×4 at 0.2594 0.7909 0.6874
Cu ×4 at 0.7903 0.8202 0.3270
O ×4 at 0.0105 0.8020 0.8784
O ×4 at 0.4335 0.4397 0.2219
Volume 139.1 Å³ per formula unit, formation energy -700 kJ/mol

LiMn2P2O8
Space group P-1 (No. 2), 78 atoms in the conventional cell
Cell: a = 8.561 Å, b = 8.561 Å, c = 13.277 Å, α = 108.17 °, β = 108.45 °, γ = 90.29 °
Li ×2 at 0.4410 0.9379 0.3569
Li ×2 at 0.0016 0.5025 0.1292
Li ×2 at 0.0061 0.4920 0.6268
Mn ×2 at 0.1217 0.9319 0.4332
Mn ×2 at 0.5609 0.3783 0.3189
Mn ×2 at 0.7551 0.7483 0.1307
Mn ×2 at 0.2322 0.2692 0.3783
Mn ×2 at 0.1143 0.9321 0.9239
Mn ×2 at 0.4288 0.6059 0.1717
P ×2 at 0.8446 0.1362 0.3160
P ×2 at 0.2136 0.2803 0.1219
P ×2 at 0.7730 0.7065 0.3710
P ×2 at 0.1506 0.8704 0.1869
P ×2 at 0.3656 0.6494 0.9345
P ×2 at 0.3786 0.6518 0.4360
O ×2 at 0.4930 0.3308 0.4485
O ×2 at 0.8959 0.0560 0.4075
O ×2 at 0.3190 0.8039 0.1900
O ×2 at 0.6714 0.1911 0.3063
O ×2 at 0.3311 0.2595 0.2300
O ×2 at 0.7485 0.8206 0.4776
O ×2 at 0.0893 0.9563 0.0957
O ×2 at 0.4550 0.5770 0.3413
O ×2 at 0.7581 0.5254 0.3712
O ×2 at 0.9741 0.2783 0.3401
O ×2 at 0.4946 0.6733 0.0502
O ×2 at 0.1903 0.0039 0.3032
O ×2 at 0.8333 0.0040 0.2028
O ×2 at 0.0200 0.7329 0.1641
O ×2 at 0.2283 0.5141 0.9065
O ×2 at 0.2267 0.5365 0.4128
O ×2 at 0.9657 0.7337 0.8752
O ×2 at 0.2290 0.4598 0.1190
O ×2 at 0.9445 0.7252 0.3626
O ×2 at 0.5399 0.4077 0.1522
O ×2 at 0.6461 0.7358 0.2664
O ×2 at 0.2361 0.1617 0.0153
O ×2 at 0.2996 0.8131 0.9309
O ×2 at 0.3434 0.8252 0.4336
Volume 145.2 Å³ per formula unit, formation energy -3097 kJ/mol